Crystal structures (calculated, ±0.03 eV/atom)

LiNiPO4
Space group Imma (No. 74), 28 atoms in the conventional cell
Cell: a = 5.471 Å, b = 5.707 Å, c = 7.797 Å
Li ×4 at 0.2500 0.2500 0.2500
Ni ×4 at 0.0000 0.0000 0.5000
P ×4 at 0.5000 0.7500 0.3716
O ×8 at 0.5000 0.9732 0.2620
O ×8 at 0.2697 0.7500 0.4908
Volume 60.9 Å³ per formula unit, formation energy -2.246 eV/atom

---

LiNiPO4
Space group C2/c (No. 15), 56 atoms in the conventional cell
Cell: a = 8.522 Å, b = 4.916 Å, c = 15.570 Å, β = 98.32 °
Li ×8 at 0.2646 0.2625 0.3043
Ni ×8 at 0.3516 0.2531 0.0893
P ×8 at 0.4406 0.7785 0.3767
O ×8 at 0.2985 0.6559 0.3155
O ×8 at 0.4018 0.6338 0.1257
O ×8 at 0.0425 0.5771 0.1483
O ×8 at 0.3824 0.7600 0.4658
Volume 80.7 Å³ per formula unit, formation energy -2.239 eV/atom

---

LiNi2P5O15
Space group Pc (No. 7), 46 atoms in the conventional cell
Cell: a = 5.157 Å, b = 8.174 Å, c = 13.081 Å, β = 106.87 °
Li ×2 at 0.0259 0.0039 0.5170
Ni ×2 at 0.0684 0.3112 0.9681
Ni ×2 at 0.9340 0.3122 0.5305
P ×2 at 0.6377 0.1785 0.1088
P ×2 at 0.5152 0.5132 0.3611
P ×2 at 0.3701 0.8235 0.8937
P ×2 at 0.4877 0.4852 0.6398
P ×2 at 0.0027 0.9386 0.2497
O ×2 at 0.7501 0.0612 0.2081
O ×2 at 0.4967 0.5933 0.2503
O ×2 at 0.1910 0.4868 0.0857
O ×2 at 0.3717 0.6189 0.4170
O ×2 at 0.8132 0.4859 0.4130
O ×2 at 0.1742 0.8120 0.9572
O ×2 at 0.0540 0.8584 0.1551
O ×2 at 0.8353 0.1892 0.0460
O ×2 at 0.6405 0.3466 0.1719
O ×2 at 0.3629 0.6551 0.8297
O ×2 at 0.2565 0.9413 0.7948
O ×2 at 0.6379 0.3785 0.5873
O ×2 at 0.9505 0.1537 0.8391
O ×2 at 0.3506 0.1368 0.0535
O ×2 at 0.6578 0.8640 0.9481
Volume 263.8 Å³ per formula unit, formation energy -2.297 eV/atom

---

LiNiPO4
Space group P-1 (No. 2), 28 atoms in the conventional cell
Cell: a = 5.092 Å, b = 7.488 Å, c = 7.948 Å, α = 86.51 °, β = 89.84 °, γ = 78.22 °
Li ×2 at 0.6998 0.8163 0.9005
Li ×2 at 0.6869 0.3287 0.5759
Ni ×2 at 0.8614 0.0577 0.3134
Ni ×2 at 0.8037 0.5352 0.2163
P ×2 at 0.7528 0.7192 0.5652
P ×2 at 0.7826 0.2160 0.9134
O ×2 at 0.9430 0.8372 0.4835
O ×2 at 0.9455 0.7222 0.0857
O ×2 at 0.8730 0.6538 0.7401
O ×2 at 0.7411 0.5569 0.4580
O ×2 at 0.8161 0.0377 0.8221
O ×2 at 0.5783 0.3634 0.8153
O ×2 at 0.6833 0.1885 0.0942
O ×2 at 0.4670 0.8245 0.5744
Volume 74.0 Å³ per formula unit, formation energy -2.220 eV/atom

---

Crystal structures (±0.03 eV per atom)

### LiNiPO4
Space group Pna2_1 (No. 33), 28 atoms in the conventional cell
Cell: a = 9.659 Å, b = 6.921 Å, c = 4.798 Å
Li ×4 at 0.1679 0.5103 0.7592; neighbours 4 O at 1.90–2.02 Å
Ni ×4 at 0.3653 0.5119 0.2753; neighbours 4 O at 1.95–2.00 Å
P ×4 at 0.0945 0.7438 0.2461; neighbours 4 O at 1.52–1.56 Å
O ×4 at 0.0617 0.2781 0.7959; neighbours 1 P at 1.54 Å, 1 Li at 1.91 Å, 1 Ni at 1.98 Å
O ×4 at 0.1281 0.7526 0.9334; neighbours 1 P at 1.54 Å, 1 Li at 1.91 Å, 1 Ni at 1.95 Å
O ×4 at 0.1358 0.9435 0.3706; neighbours 1 P at 1.56 Å, 1 Ni at 2.00 Å, 1 Li at 2.02 Å
O ×4 at 0.1737 0.5752 0.3737; neighbours 1 P at 1.52 Å, 1 Li at 1.90 Å, 1 Ni at 1.96 Å
Volume 80.2 Å³ per formula unit, formation energy -15.63 eV per formula unit

### LiNiP3O9
Space group P2_12_12_1 (No. 19), 56 atoms in the conventional cell
Cell: a = 8.331 Å, b = 8.379 Å, c = 8.648 Å
Li ×4 at 0.8679 0.6461 0.3419; neighbours 6 O at 2.01–2.20 Å
Ni ×4 at 0.6516 0.6299 0.6144; neighbours 6 O at 2.00–2.12 Å
P ×4 at 0.7990 0.6861 0.9359; neighbours 4 O at 1.48–1.60 Å
P ×4 at 0.0266 0.6810 0.6781; neighbours 4 O at 1.48–1.59 Å
P ×4 at 0.1884 0.5264 0.1908; neighbours 4 O at 1.48–1.61 Å
O ×4 at 0.9593 0.7294 0.8431; neighbours 2 P at 1.59 Å
O ×4 at 0.6291 0.6883 0.3839; neighbours 1 P at 1.49 Å, 1 Li at 2.05 Å, 1 Ni at 2.06 Å
O ×4 at 0.8431 0.6221 0.0901; neighbours 1 P at 1.48 Å, 1 Ni at 2.12 Å, 1 Li at 2.20 Å
O ×4 at 0.2250 0.6395 0.0451; neighbours 2 P at 1.59 Å
O ×4 at 0.8922 0.6265 0.5786; neighbours 1 P at 1.48 Å, 1 Ni at 2.03 Å, 1 Li at 2.06 Å
O ×4 at 0.4108 0.6113 0.6403; neighbours 1 P at 1.48 Å, 1 Ni at 2.02 Å, 1 Li at 2.07 Å
O ×4 at 0.1305 0.6268 0.3216; neighbours 1 P at 1.49 Å, 1 Ni at 2.12 Å, 1 Li at 2.20 Å
O ×4 at 0.6902 0.5870 0.8389; neighbours 1 P at 1.49 Å, 1 Ni at 2.00 Å, 1 Li at 2.01 Å
O ×4 at 0.1367 0.5358 0.7303; neighbours 2 P at 1.58 Å
Volume 150.9 Å³ per formula unit, formation energy -33.32 eV per formula unit

### Li2NiP4O12
Space group Pnc2 (No. 30), 38 atoms in the conventional cell
Cell: a = 4.616 Å, b = 8.554 Å, c = 10.180 Å
Li ×4 at 0.9686 0.7770 0.9744; neighbours 3 O at 1.83–2.07 Å
Ni ×2 at 0.0000 0.0000 0.6927; neighbours 6 O at 1.96–2.20 Å
P ×4 at 0.5086 0.7582 0.2551; neighbours 4 O at 1.48–1.62 Å
P ×2 at 0.5000 0.0000 0.4593; neighbours 4 O at 1.49–1.60 Å
P ×2 at 0.5000 0.0000 0.0576; neighbours 4 O at 1.46–1.62 Å
O ×4 at 0.2637 0.8198 0.6886; neighbours 1 P at 1.48 Å, 1 Ni at 1.96 Å
O ×4 at 0.7492 0.8343 0.8134; neighbours 1 P at 1.49 Å, 1 Li at 1.99 Å, 1 Ni at 2.20 Å
O ×4 at 0.6578 0.8803 0.1579; neighbours 2 P at 1.59–1.62 Å
O ×4 at 0.3619 0.8733 0.3624; neighbours 2 P at 1.60–1.62 Å
O ×4 at 0.7441 0.9214 0.5294; neighbours 1 P at 1.49 Å, 1 Li at 2.07 Å, 1 Ni at 2.15 Å
O ×4 at 0.2665 0.9178 0.9890; neighbours 1 P at 1.46 Å, 1 Li at 1.83 Å
Volume 201.0 Å³ per formula unit, formation energy -45.02 eV per formula unit